# Relaxed crystal structures (calculated, ±1.2 kcal/mol per atom)

Pr5Ru3Al2
Space group I2_13 (No. 199), 40 atoms in the conventional cell
Cell: a = 9.758 Å
Pr ×12; neighbours 5 Ru at 2.77–4.19 Å, 4 Al at 3.23–3.32 Å, 10 Pr at 3.67–5.02 Å
Pr ×8; neighbours 6 Ru at 2.91–4.08 Å, 1 Al at 3.15 Å, 9 Pr at 3.48–3.67 Å
Al ×8; neighbours 3 Ru at 2.60 Å, 7 Pr at 3.15–3.32 Å
Ru ×12; neighbours 2 Al at 2.60 Å, 9 Pr at 2.77–4.19 Å
Volume 232.3 Å³ per formula unit, formation energy −98 kcal/mol
Same arrangement of atoms: Ce5Ru3Al2, La5Ru3Al2

PrRu2Al10
Space group Cmcm (No. 63), 52 atoms in the conventional cell
Cell: a = 9.060 Å, b = 10.246 Å, c = 9.139 Å
Pr ×4; neighbours 16 Al at 3.17–3.65 Å, 4 Ru at 3.47 Å
Al ×8; neighbours 2 Ru at 2.58 Å, 8 Al at 2.65–2.86 Å, 2 Pr at 3.19–3.65 Å
Al ×8; neighbours 7 Al at 2.65–2.88 Å, 2 Ru at 2.75 Å, 1 Pr at 3.18 Å
Al ×8; neighbours 8 Al at 2.61–2.88 Å, 2 Ru at 2.61 Å, 2 Pr at 3.21–3.23 Å
Al ×8; neighbours 6 Al at 2.61–2.82 Å, 2 Ru at 2.65 Å, 1 Pr at 3.17 Å
Al ×8; neighbours 2 Ru at 2.57 Å, 8 Al at 2.71–2.87 Å, 2 Pr at 3.32 Å
Ru ×8; neighbours 10 Al at 2.57–2.75 Å, 2 Pr at 3.47 Å
Volume 212.1 Å³ per formula unit, formation energy −161 kcal/mol

Pr3Ru4Al12
Space group P6_3/mmc (No. 194), 38 atoms in the conventional cell
Cell: a = 8.847 Å, c = 9.593 Å
Pr ×6; neighbours 11 Al at 2.94–3.21 Å, 6 Ru at 3.38–3.79 Å, 2 Pr at 3.76 Å
Al ×4; neighbours 3 Ru at 2.55 Å, 6 Al at 2.74–2.94 Å, 3 Pr at 3.19 Å
Al ×12; neighbours 3 Ru at 2.59–2.69 Å, 6 Al at 2.74–3.00 Å, 3 Pr at 3.16–3.21 Å
Al ×6; neighbours 2 Ru at 2.58 Å, 8 Al at 2.77–2.94 Å, 2 Pr at 3.07 Å
Al ×2; neighbours 2 Ru at 2.40 Å, 3 Pr at 2.94 Å, 6 Al at 3.00 Å
Ru ×6; neighbours 8 Al at 2.55–2.69 Å, 4 Pr at 3.38 Å
Ru ×2; neighbours 8 Al at 2.40–2.59 Å, 6 Pr at 3.79 Å
Volume 325.1 Å³ per formula unit, formation energy −292 kcal/mol
Same arrangement of atoms: Ho3Ru4Al12, Ce3Os4Al12, Dy3Ru4Al12, Tm3Os4Al12

Pr9Al5Se21
Space group R3 (No. 146), 210 atoms in the conventional cell
Cell: a = 17.813 Å, c = 18.977 Å
Pr ×9; neighbours 8 Se at 2.94–3.84 Å
Pr ×9; neighbours 8 Se at 2.92–3.41 Å
Pr ×9; neighbours 9 Se at 2.95–3.95 Å
Pr ×9; neighbours 8 Se at 2.91–3.98 Å
Pr ×9; neighbours 8 Se at 2.92–3.41 Å
Pr ×9; neighbours 8 Se at 2.95–3.84 Å
Al ×9; neighbours 4 Se at 2.34–2.38 Å
Al ×9; neighbours 4 Se at 2.34–2.39 Å
Al ×3; neighbours 6 Se at 2.56–2.61 Å
Al ×3; neighbours 6 Se at 2.45–2.77 Å
Al ×3; neighbours 6 Se at 2.45–2.78 Å
Al ×3; neighbours 6 Se at 2.55–2.62 Å
Se ×9; neighbours 1 Al at 2.34 Å, 3 Pr at 2.95–2.97 Å
Se ×9; neighbours 1 Al at 2.34 Å, 3 Pr at 2.92–2.97 Å
Se ×9; neighbours 1 Al at 2.37 Å, 3 Pr at 2.97–3.21 Å
Se ×9; neighbours 1 Al at 2.36 Å, 3 Pr at 2.95–3.15 Å
Se ×9; neighbours 1 Al at 2.38 Å, 3 Pr at 2.92–3.09 Å
Se ×9; neighbours 1 Al at 2.37 Å, 3 Pr at 2.92–3.18 Å
Se ×9; neighbours 1 Al at 2.36 Å, 3 Pr at 3.00–3.16 Å
Se ×9; neighbours 1 Al at 2.39 Å, 4 Pr at 2.91–3.89 Å
Se ×9; neighbours 1 Al at 2.55 Å, 4 Pr at 2.95–3.41 Å
Se ×9; neighbours 2 Al at 2.61–2.78 Å, 4 Pr at 2.97–3.95 Å
Se ×9; neighbours 1 Al at 2.45 Å, 4 Pr at 2.95–3.84 Å
Se ×9; neighbours 2 Al at 2.62–2.77 Å, 4 Pr at 2.98–3.84 Å
Se ×9; neighbours 1 Al at 2.45 Å, 4 Pr at 2.96–3.98 Å
Se ×9; neighbours 1 Al at 2.56 Å, 4 Pr at 2.94–3.41 Å
Volume 869.2 Å³ per formula unit, formation energy −1468 kcal/mol
Same arrangement of atoms: La9Al5Se21, La9In5Se21, Nd9Al5Se21

Pr3Al4Si6
Space group P-3m1 (No. 164), 13 atoms in the conventional cell
Cell: a = 4.149 Å, c = 17.948 Å
Pr ×2; neighbours 9 Si at 3.07–3.17 Å, 3 Al at 3.52 Å, 7 Pr at 4.00–4.15 Å
Pr ×1; neighbours 6 Si at 3.02 Å, 6 Al at 3.47 Å, 6 Pr at 4.15 Å
Al ×2; neighbours 4 Si at 2.49–2.56 Å, 3 Pr at 3.52 Å
Al ×2; neighbours 4 Si at 2.49–2.54 Å, 3 Pr at 3.47 Å
Si ×2; neighbours 4 Al at 2.49–2.56 Å, 3 Pr at 3.02 Å
Si ×2; neighbours 3 Si at 2.40 Å, 6 Pr at 3.07–3.17 Å
Si ×2; neighbours 4 Al at 2.49–2.54 Å, 3 Pr at 3.07 Å
Volume 267.6 Å³ per formula unit, formation energy −153 kcal/mol
Same arrangement of atoms: Ce3Al4Si6

Pr2AlSi
Space group Amm2 (No. 38), 8 atoms in the conventional cell
Cell: a = 4.073 Å, b = 4.453 Å, c = 11.268 Å
Pr ×2; neighbours 4 Si at 3.12 Å, 3 Al at 3.23–3.29 Å, 10 Pr at 3.81–4.45 Å
Pr ×2; neighbours 4 Al at 3.14 Å, 3 Si at 3.22–3.29 Å, 10 Pr at 3.81–4.45 Å
Al ×2; neighbours 2 Si at 2.56 Å, 7 Pr at 3.14–3.29 Å
Si ×2; neighbours 2 Al at 2.56 Å, 7 Pr at 3.12–3.29 Å
Volume 102.2 Å³ per formula unit, formation energy −62 kcal/mol

PrAl2Si2
Space group P-3m1 (No. 164), 5 atoms in the conventional cell
Cell: a = 4.189 Å, c = 6.835 Å
Pr ×1; neighbours 6 Si at 3.03 Å, 6 Al at 3.45 Å, 6 Pr at 4.19 Å
Al ×2; neighbours 4 Si at 2.50–2.54 Å, 3 Pr at 3.45 Å
Si ×2; neighbours 4 Al at 2.50–2.54 Å, 3 Pr at 3.03 Å
Volume 103.9 Å³ per formula unit, formation energy −52 kcal/mol
Same arrangement of atoms: GdAl2Ge2, EuZn2Sb2

PrAlSi2
Space group P-3m1 (No. 164), 8 atoms in the conventional cell
Cell: a = 4.127 Å, c = 11.113 Å
Pr ×2; neighbours 9 Si at 3.06–3.17 Å, 3 Al at 3.53 Å, 7 Pr at 4.03–4.13 Å
Al ×2; neighbours 4 Si at 2.48–2.56 Å, 3 Pr at 3.53 Å
Si ×2; neighbours 4 Al at 2.48–2.56 Å, 3 Pr at 3.06 Å
Si ×2; neighbours 3 Si at 2.39 Å, 6 Pr at 3.07–3.17 Å
Volume 81.9 Å³ per formula unit, formation energy −51 kcal/mol
Same arrangement of atoms: CeAlSi2, LaAlSi2